Reactions of Ga2O3 with oxides of the 3d metals (calculated, from a machine-learned potential, ±3 kcal/mol)

element,reaction,reaction energy per formula unit formed (kcal/mol)
Co,CoO + Ga2O3 -> CoGa2O4,-9
Ni,NiO + Ga2O3 -> NiGa2O4,-9
Cu,CuO + Ga2O3 -> CuGa2O4,1
Zn,ZnO + Ga2O3 -> ZnGa2O4,-9


Reactions of Ga2O3 with oxides of group 12 (±11 kJ/mol)

{"element": "Zn", "reaction": "ZnO + Ga2O3 → ZnGa2O4", "reaction energy per formula unit formed (kJ/mol)": "-40"}
{"element": "Cd", "reaction": "CdO + Ga2O3 → CdGa2O4", "reaction energy per formula unit formed (kJ/mol)": "-11"}
{"element": "Hg", "reaction": "HgO + Ga2O3 → HgGa2O4", "reaction energy per formula unit formed (kJ/mol)": "22"}